# Crystal structures (computed, ±0.7 kcal/mol per atom)

K8MgCo2Mo8O30
Space group P1 (No. 1), 49 atoms in the conventional cell
Cell: a = 8.091 Å, b = 10.264 Å, c = 10.268 Å, α = 60.44 °, β = 88.76 °, γ = 89.24 °
K ×1; neighbours 8 O at 2.50–3.42 Å
K ×1; neighbours 9 O at 2.68–3.26 Å
K ×1; neighbours 9 O at 2.49–3.52 Å
K ×1; neighbours 6 O at 2.61–2.89 Å
K ×1; neighbours 9 O at 2.53–3.52 Å
K ×1; neighbours 9 O at 2.49–3.34 Å
K ×1; neighbours 9 O at 2.64–3.28 Å
K ×1; neighbours 12 O at 2.76–3.41 Å
Mg ×1; neighbours 5 O at 2.01–2.08 Å
Co ×1; neighbours 6 O at 2.02–2.17 Å
Co ×1; neighbours 6 O at 2.05–2.47 Å, 1 Mo at 2.71 Å
Mo ×1; neighbours 4 O at 1.74–1.81 Å
Mo ×1; neighbours 4 O at 1.72–1.82 Å
Mo ×1; neighbours 4 O at 1.74–1.81 Å
Mo ×1; neighbours 6 O at 1.73–2.24 Å, 1 Co at 2.71 Å
Mo ×1; neighbours 4 O at 1.72–1.82 Å
Mo ×1; neighbours 6 O at 1.73–2.27 Å
Mo ×1; neighbours 4 O at 1.74–1.81 Å
Mo ×1; neighbours 4 O at 1.72–1.82 Å
O ×1; neighbours 2 Mo at 1.82–2.18 Å, 1 Co at 2.12 Å
O ×1; neighbours 2 Mo at 1.81–2.20 Å, 1 Co at 2.08 Å, 1 K at 3.10 Å
O ×1; neighbours 1 Mo at 1.72 Å, 2 K at 2.68–2.85 Å
O ×1; neighbours 1 Mo at 1.78 Å, 1 Co at 2.02 Å, 2 K at 2.87–3.03 Å
O ×1; neighbours 1 Mo at 1.74 Å, 3 K at 2.53–2.82 Å
O ×1; neighbours 1 Mo at 1.78 Å, 1 Co at 2.04 Å, 2 K at 2.68–3.14 Å
O ×1; neighbours 1 Mo at 1.74 Å, 2 K at 2.65–2.78 Å
O ×1; neighbours 1 Mo at 1.78 Å, 1 Co at 2.08 Å, 2 K at 2.72–2.89 Å
O ×1; neighbours 1 Mo at 1.89 Å, 1 Mg at 2.02 Å, 3 K at 2.69–2.93 Å
O ×1; neighbours 1 Mo at 1.82 Å, 1 Mg at 2.05 Å, 1 Co at 2.47 Å, 2 K at 3.02–3.15 Å
O ×1; neighbours 2 Mo at 1.82–2.22 Å, 1 Co at 2.17 Å
O ×1; neighbours 2 Mo at 1.81–2.20 Å, 1 Co at 2.05 Å
O ×1; neighbours 1 Mo at 1.74 Å, 2 K at 2.59–2.76 Å
O ×1; neighbours 1 Mo at 1.74 Å, 2 K at 2.64–2.78 Å
O ×1; neighbours 1 Mo at 1.74 Å, 3 K at 2.49–2.83 Å
O ×1; neighbours 1 Mo at 1.73 Å, 2 K at 2.50–2.71 Å
O ×1; neighbours 1 Mo at 1.76 Å, 4 K at 2.72–3.08 Å
O ×1; neighbours 1 Mo at 1.72 Å, 2 K at 2.69–2.84 Å
O ×1; neighbours 1 Mo at 1.88 Å, 1 Mg at 2.01 Å, 3 K at 2.60–3.52 Å
O ×1; neighbours 1 Mo at 1.75 Å, 5 K at 2.78–3.38 Å
O ×1; neighbours 1 Mo at 1.76 Å, 4 K at 2.69–3.13 Å
O ×1; neighbours 2 Mo at 1.81–2.24 Å, 1 Co at 2.09 Å, 1 K at 3.26 Å
O ×1; neighbours 1 Mo at 1.81 Å, 1 Mg at 2.08 Å, 1 Co at 2.14 Å, 2 K at 3.19–3.34 Å
O ×1; neighbours 2 Mo at 1.82–2.27 Å, 1 Co at 2.15 Å, 1 K at 3.52 Å
O ×1; neighbours 1 Mo at 1.72 Å, 2 K at 2.64–2.88 Å
O ×1; neighbours 1 Mo at 1.81 Å, 1 Mg at 2.02 Å, 1 Co at 2.20 Å, 2 K at 3.31–3.46 Å
O ×1; neighbours 1 Mo at 1.76 Å, 4 K at 2.61–3.09 Å
O ×1; neighbours 1 Mo at 1.75 Å, 5 K at 2.75–3.42 Å
O ×1; neighbours 1 Mo at 1.73 Å, 3 K at 2.49–2.86 Å
O ×1; neighbours 1 Mo at 1.76 Å, 5 K at 2.65–3.41 Å
Volume 741.5 Å³ per formula unit, formation energy -2339 kcal/mol

KMgCo2Mo2O10
Space group P-1 (No. 2), 16 atoms in the conventional cell
Cell: a = 5.934 Å, b = 5.982 Å, c = 7.967 Å, α = 69.64 °, β = 69.37 °, γ = 60.93 °
K ×1; neighbours 12 O at 2.85–3.49 Å
Mg ×1; neighbours 6 O at 1.97–2.15 Å
Co ×1; neighbours 6 O at 1.91–2.21 Å
Co ×1; neighbours 6 O at 1.79–2.22 Å
Mo ×2; neighbours 4 O at 1.71–1.79 Å
O ×2; neighbours 2 Co at 1.79–1.91 Å, 1 Mg at 1.97 Å
O ×2; neighbours 1 Mo at 1.71 Å, 3 K at 3.43–3.49 Å
O ×2; neighbours 1 Mo at 1.78 Å, 1 Mg at 2.14 Å, 1 Co at 2.19 Å, 1 K at 3.02 Å
O ×2; neighbours 1 Mo at 1.79 Å, 1 Mg at 2.15 Å, 1 Co at 2.22 Å, 1 K at 2.93 Å
O ×2; neighbours 1 Mo at 1.79 Å, 2 Co at 2.21 Å, 1 K at 2.85 Å
Volume 225.9 Å³ per formula unit, formation energy -708 kcal/mol

K8MgCo2Mo8O30
Space group P1 (No. 1), 49 atoms in the conventional cell
Cell: a = 8.104 Å, b = 10.225 Å, c = 10.286 Å, α = 60.95 °, β = 89.27 °, γ = 89.08 °
K ×1; neighbours 8 O at 2.55–3.37 Å
K ×1; neighbours 9 O at 2.60–3.48 Å
K ×1; neighbours 7 O at 2.53–3.54 Å
K ×1; neighbours 6 O at 2.65–3.02 Å
K ×1; neighbours 9 O at 2.53–3.25 Å
K ×1; neighbours 8 O at 2.57–3.24 Å
K ×1; neighbours 9 O at 2.66–3.50 Å
K ×1; neighbours 12 O at 2.72–3.33 Å
Mg ×1; neighbours 6 O at 2.06–2.19 Å
Co ×1; neighbours 6 O at 2.06–2.14 Å
Co ×1; neighbours 3 O at 1.90–1.94 Å, 1 Mo at 2.33 Å
Mo ×1; neighbours 4 O at 1.73–1.82 Å
Mo ×1; neighbours 4 O at 1.73–1.82 Å
Mo ×1; neighbours 4 O at 1.73–1.82 Å
Mo ×1; neighbours 6 O at 1.74–2.25 Å, 1 Co at 2.33 Å
Mo ×1; neighbours 4 O at 1.72–1.84 Å
Mo ×1; neighbours 6 O at 1.74–2.26 Å
Mo ×1; neighbours 4 O at 1.73–1.82 Å
Mo ×1; neighbours 4 O at 1.73–1.82 Å
O ×1; neighbours 2 Mo at 1.81–2.21 Å, 1 Co at 2.13 Å
O ×1; neighbours 2 Mo at 1.82–2.25 Å, 1 Mg at 2.12 Å, 1 K at 3.50 Å
O ×1; neighbours 1 Mo at 1.72 Å, 2 K at 2.69–2.82 Å
O ×1; neighbours 1 Mo at 1.79 Å, 1 Co at 2.06 Å, 2 K at 2.83–2.90 Å
O ×1; neighbours 1 Mo at 1.74 Å, 3 K at 2.53–2.80 Å
O ×1; neighbours 1 Mo at 1.78 Å, 1 Co at 2.06 Å, 2 K at 2.72–3.10 Å
O ×1; neighbours 1 Mo at 1.73 Å, 2 K at 2.59–2.81 Å
O ×1; neighbours 1 Mo at 1.78 Å, 1 Co at 2.08 Å, 2 K at 2.76–2.81 Å
O ×1; neighbours 1 Mo at 1.87 Å, 1 Co at 1.90 Å, 3 K at 2.66–3.12 Å
O ×1; neighbours 1 Mo at 1.78 Å, 1 Mg at 2.11 Å, 2 K at 2.84–2.97 Å
O ×1; neighbours 2 Mo at 1.82–2.18 Å, 1 Co at 2.13 Å
O ×1; neighbours 2 Mo at 1.82–2.20 Å, 1 Mg at 2.08 Å
O ×1; neighbours 1 Mo at 1.73 Å, 2 K at 2.58–2.72 Å
O ×1; neighbours 1 Mo at 1.73 Å, 2 K at 2.73–2.84 Å
O ×1; neighbours 1 Mo at 1.74 Å, 3 K at 2.53–2.75 Å
O ×1; neighbours 1 Mo at 1.74 Å, 3 K at 2.55–3.13 Å
O ×1; neighbours 1 Mo at 1.76 Å, 4 K at 2.76–3.17 Å
O ×1; neighbours 1 Mo at 1.73 Å, 2 K at 2.66–2.74 Å
O ×1; neighbours 1 Mo at 1.85 Å, 1 Co at 1.92 Å, 2 K at 2.59 Å
O ×1; neighbours 1 Mo at 1.74 Å, 4 K at 2.71–3.30 Å
O ×1; neighbours 1 Mo at 1.75 Å, 4 K at 2.65–3.19 Å
O ×1; neighbours 2 Mo at 1.82–2.25 Å, 1 Mg at 2.19 Å, 1 K at 3.48 Å
O ×1; neighbours 1 Mo at 1.79 Å, 1 Mg at 2.06 Å, 2 K at 2.84–3.54 Å
O ×1; neighbours 2 Mo at 1.82–2.26 Å, 1 Co at 2.14 Å
O ×1; neighbours 1 Mo at 1.73 Å, 2 K at 2.67–2.88 Å
O ×1; neighbours 1 Mo at 1.84 Å, 1 Co at 1.94 Å, 1 Mg at 2.09 Å, 1 K at 3.25 Å
O ×1; neighbours 1 Mo at 1.75 Å, 4 K at 2.66–3.24 Å
O ×1; neighbours 1 Mo at 1.76 Å, 5 K at 2.76–3.37 Å
O ×1; neighbours 1 Mo at 1.74 Å, 3 K at 2.57–2.92 Å
O ×1; neighbours 1 Mo at 1.76 Å, 5 K at 2.63–3.33 Å
Volume 745.0 Å³ per formula unit, formation energy -2355 kcal/mol

KMg14CoO16
Space group Pmmm (No. 47), 32 atoms in the conventional cell
Cell: a = 4.327 Å, b = 8.387 Å, c = 8.486 Å
K ×1; neighbours 6 O at 2.16–2.37 Å
Mg ×1; neighbours 6 O at 2.03–2.18 Å
Mg ×1; neighbours 6 O at 1.91–2.17 Å
Mg ×2; neighbours 6 O at 2.08–2.18 Å
Mg ×2; neighbours 6 O at 2.09–2.16 Å
Mg ×2; neighbours 6 O at 2.08–2.16 Å
Mg ×2; neighbours 6 O at 2.10–2.17 Å
Mg ×4; neighbours 6 O at 2.09–2.18 Å
Co ×1; neighbours 6 O at 1.83–2.16 Å
O ×2; neighbours 1 Co at 2.06 Å, 5 Mg at 2.11–2.18 Å
O ×2; neighbours 5 Mg at 1.91–2.17 Å, 1 K at 2.33 Å
O ×4; neighbours 6 Mg at 2.08–2.16 Å
O ×1; neighbours 4 Mg at 2.11 Å, 2 Co at 2.16 Å
O ×1; neighbours 4 Mg at 2.08–2.14 Å, 2 K at 2.16 Å
O ×1; neighbours 6 Mg at 2.10–2.16 Å
O ×1; neighbours 6 Mg at 2.09–2.16 Å
O ×2; neighbours 1 Co at 1.83 Å, 4 Mg at 2.18 Å, 1 K at 2.37 Å
O ×2; neighbours 6 Mg at 2.03–2.17 Å
Volume 307.9 Å³ per formula unit, formation energy -2058 kcal/mol

K2MgCo2O4
Space group P1 (No. 1), 9 atoms in the conventional cell
Cell: a = 3.323 Å, b = 5.950 Å, c = 6.827 Å, α = 91.74 °, β = 91.56 °, γ = 90.31 °
K ×1; neighbours 6 O at 2.67–2.90 Å
K ×1; neighbours 6 O at 2.68–2.93 Å
Mg ×1; neighbours 4 O at 1.94–1.99 Å
Co ×1; neighbours 3 O at 1.79–2.02 Å
Co ×1; neighbours 4 O at 1.93–2.05 Å
O ×1; neighbours 2 Co at 1.79–1.93 Å, 3 K at 2.67–2.76 Å
O ×1; neighbours 1 Mg at 1.99 Å, 2 Co at 2.00 Å, 3 K at 2.68–2.80 Å
O ×1; neighbours 2 Co at 1.89–2.02 Å, 1 Mg at 1.99 Å, 3 K at 2.90–2.93 Å
O ×1; neighbours 2 Mg at 1.94 Å, 1 Co at 2.05 Å, 3 K at 2.75–2.85 Å
Volume 134.9 Å³ per formula unit, formation energy -342 kcal/mol

KMg14CoO16
Space group P4/mmm (No. 123), 32 atoms in the conventional cell
Cell: a = 8.510 Å, c = 4.254 Å
K ×1; neighbours 6 O at 2.13–2.34 Å
Mg ×2; neighbours 6 O at 1.91–2.23 Å
Mg ×4; neighbours 6 O at 2.12 Å
Mg ×4; neighbours 6 O at 2.07–2.18 Å
Mg ×4; neighbours 6 O at 2.13 Å
Co ×1; neighbours 6 O at 2.03–2.13 Å
O ×4; neighbours 1 Co at 2.03 Å, 5 Mg at 2.13–2.23 Å
O ×4; neighbours 5 Mg at 1.91–2.14 Å, 1 K at 2.34 Å
O ×4; neighbours 6 Mg at 2.12–2.14 Å
O ×1; neighbours 4 Mg at 2.13 Å, 2 Co at 2.13 Å
O ×2; neighbours 6 Mg at 2.07–2.13 Å
O ×1; neighbours 2 K at 2.13 Å, 4 Mg at 2.18 Å
Volume 308.1 Å³ per formula unit, formation energy -2042 kcal/mol
Same arrangement of atoms: LiMg14CeO16, Mg14ZnYO16, Mg14CuNbO16, Mg14CdTiO16

K10CoMo7O27
Space group Pmn2_1 (No. 31), 90 atoms in the conventional cell
Cell: a = 18.246 Å, b = 7.824 Å, c = 10.489 Å
K ×2; neighbours 9 O at 2.63–3.50 Å
K ×4; neighbours 9 O at 2.66–3.23 Å
K ×4; neighbours 11 O at 2.61–3.54 Å
K ×2; neighbours 8 O at 2.53–3.05 Å
K ×4; neighbours 10 O at 2.68–3.50 Å
K ×4; neighbours 8 O at 2.61–3.46 Å
Co ×2; neighbours 6 O at 2.02–2.18 Å
Mo ×2; neighbours 4 O at 1.75–1.78 Å
Mo ×4; neighbours 4 O at 1.74–1.82 Å
Mo ×2; neighbours 6 O at 1.73–2.24 Å
Mo ×4; neighbours 4 O at 1.76–1.78 Å
Mo ×2; neighbours 4 O at 1.73–1.81 Å
O ×4; neighbours 1 Mo at 1.77 Å, 4 K at 2.68–3.05 Å
O ×4; neighbours 1 Mo at 1.76 Å, 3 K at 2.61–2.89 Å
O ×4; neighbours 2 Mo at 1.82–2.19 Å, 1 Co at 2.12 Å, 1 K at 3.54 Å
O ×4; neighbours 1 Mo at 1.77 Å, 5 K at 2.76–3.50 Å
O ×2; neighbours 1 Mo at 1.75 Å, 3 K at 2.63–3.09 Å
O ×4; neighbours 1 Mo at 1.77 Å, 4 K at 2.73–3.05 Å
O ×4; neighbours 1 Mo at 1.78 Å, 1 Co at 2.02 Å, 2 K at 2.87–3.21 Å
O ×4; neighbours 1 Mo at 1.76 Å, 5 K at 2.72–3.50 Å
O ×4; neighbours 1 Mo at 1.76 Å, 5 K at 2.73–3.30 Å
O ×2; neighbours 2 Mo at 1.81–2.24 Å, 1 Co at 2.18 Å, 2 K at 3.43 Å
O ×4; neighbours 1 Mo at 1.76 Å, 4 K at 2.66–3.53 Å
O ×4; neighbours 1 Mo at 1.74 Å, 4 K at 2.74–3.46 Å
O ×2; neighbours 1 Mo at 1.73 Å, 3 K at 2.63–3.23 Å
O ×2; neighbours 1 Mo at 1.78 Å, 1 Co at 2.03 Å, 2 K at 2.97 Å
O ×4; neighbours 1 Mo at 1.75 Å, 3 K at 2.61–2.82 Å
O ×2; neighbours 1 Mo at 1.73 Å, 3 K at 2.53–2.95 Å
Volume 748.7 Å³ per formula unit, formation energy -2238 kcal/mol

K2Co2Mo3O12
Space group P2_1/c (No. 14), 152 atoms in the conventional cell
Cell: a = 13.871 Å, b = 8.165 Å, c = 19.907 Å, β = 105.02 °
K ×4; neighbours 11 O at 2.67–3.40 Å
K ×4; neighbours 10 O at 2.71–3.50 Å
K ×4; neighbours 9 O at 2.72–3.46 Å
K ×4; neighbours 9 O at 2.68–3.49 Å
Co ×4; neighbours 6 O at 2.03–2.24 Å
Co ×4; neighbours 6 O at 2.04–2.13 Å
Co ×4; neighbours 5 O at 1.99–2.09 Å
Co ×4; neighbours 5 O at 1.96–2.11 Å
Mo ×4; neighbours 6 O at 1.71–2.66 Å
Mo ×4; neighbours 5 O at 1.74–2.10 Å
Mo ×4; neighbours 5 O at 1.72–2.08 Å
Mo ×4; neighbours 6 O at 1.72–2.58 Å
Mo ×4; neighbours 4 O at 1.73–1.81 Å
Mo ×4; neighbours 5 O at 1.70–2.71 Å
O ×4; neighbours 1 Mo at 1.73 Å, 2 K at 2.72–2.95 Å
O ×4; neighbours 1 Mo at 1.78 Å, 1 Co at 2.24 Å, 1 K at 2.96 Å
O ×4; neighbours 1 Mo at 1.81 Å, 1 Co at 1.96 Å, 2 K at 2.68–2.91 Å
O ×4; neighbours 1 Mo at 1.80 Å, 1 Co at 2.06 Å, 2 K at 2.87–3.30 Å
O ×4; neighbours 1 Mo at 1.70 Å, 2 K at 2.69–3.24 Å
O ×4; neighbours 1 Mo at 1.82 Å, 2 Co at 2.05–2.11 Å, 2 K at 2.95–3.33 Å
O ×4; neighbours 1 Mo at 1.80 Å, 2 Co at 2.04–2.18 Å
O ×4; neighbours 1 Mo at 1.71 Å, 4 K at 2.87–3.46 Å
O ×4; neighbours 1 Mo at 1.74 Å, 1 Co at 2.06 Å, 1 K at 3.49 Å
O ×4; neighbours 2 Mo at 1.96–2.10 Å, 1 Co at 1.99 Å, 1 K at 2.71 Å
O ×4; neighbours 1 Mo at 1.78 Å, 1 Co at 2.04 Å, 2 K at 2.74–3.28 Å
O ×4; neighbours 1 Mo at 1.79 Å, 1 Co at 2.03 Å, 3 K at 2.87–3.50 Å
O ×4; neighbours 2 Mo at 1.98–2.13 Å, 1 Co at 2.05 Å, 2 K at 3.11–3.21 Å
O ×4; neighbours 1 Mo at 1.77 Å, 1 Co at 2.02 Å, 2 K at 2.81–3.15 Å
O ×4; neighbours 2 Mo at 1.89–2.08 Å, 2 K at 2.67–2.72 Å
O ×4; neighbours 1 Mo at 1.78 Å, 1 Co at 2.05 Å, 1 K at 2.73 Å
O ×4; neighbours 1 Mo at 1.72 Å, 4 K at 2.88–3.41 Å
O ×4; neighbours 1 Mo at 1.82 Å, 1 Co at 2.00 Å, 2 K at 2.68–2.71 Å
O ×4; neighbours 2 Mo at 1.93–2.17 Å, 2 Co at 2.03–2.13 Å
O ×4; neighbours 3 Mo at 1.79–2.66 Å, 1 K at 2.96 Å
O ×4; neighbours 1 Mo at 1.81 Å, 2 Co at 2.03–2.08 Å
O ×4; neighbours 2 Mo at 1.84–2.71 Å, 2 Co at 2.06–2.09 Å
O ×4; neighbours 1 Mo at 1.76 Å, 1 Co at 2.04 Å, 1 K at 2.88 Å
O ×4; neighbours 1 Mo at 1.72 Å, 2 K at 2.81–3.27 Å
Volume 272.2 Å³ per formula unit, formation energy -845 kcal/mol